Relaxed crystal structures (computed, machine-learned potential, ±1.2 kcal/mol per atom)

### Na6B4Sb2PO16
Space group P1 (No. 1), 58 atoms in the conventional cell
Cell: a = 9.682 Å, b = 9.738 Å, c = 9.892 Å, α = 89.67 °, β = 61.69 °, γ = 60.54 °
Na ×1; neighbours 6 O at 2.29–2.49 Å
Na ×1; neighbours 7 O at 2.28–3.04 Å
Na ×1; neighbours 6 O at 2.29–2.56 Å
Na ×1; neighbours 7 O at 2.27–3.05 Å
Na ×1; neighbours 6 O at 2.28–2.65 Å
Na ×1; neighbours 7 O at 2.41–2.97 Å
Na ×1; neighbours 6 O at 2.26–2.54 Å
Na ×1; neighbours 6 O at 2.29–2.59 Å
Na ×1; neighbours 6 O at 2.24–3.02 Å
Na ×1; neighbours 7 O at 2.22–2.94 Å
Na ×1; neighbours 5 O at 2.31–2.63 Å
Na ×1; neighbours 7 O at 2.33–2.69 Å
B ×1; neighbours 3 O at 1.35–1.40 Å
B ×1; neighbours 3 O at 1.34–1.40 Å
B ×1; neighbours 3 O at 1.37 Å
B ×1; neighbours 3 O at 1.33–1.40 Å
B ×1; neighbours 3 O at 1.33–1.40 Å
B ×1; neighbours 3 O at 1.37 Å
B ×1; neighbours 3 O at 1.31–1.42 Å
B ×1; neighbours 3 O at 1.33–1.40 Å
Sb ×1; neighbours 5 O at 2.04–2.25 Å
Sb ×1; neighbours 6 O at 1.95–1.97 Å
Sb ×1; neighbours 6 O at 1.94–1.98 Å
Sb ×1; neighbours 6 O at 1.95–1.97 Å
P ×1; neighbours 4 O at 1.54 Å
P ×1; neighbours 4 O at 1.53–1.55 Å
O ×1; neighbours 1 B at 1.40 Å, 1 Sb at 1.96 Å, 2 Na at 2.39–2.43 Å
O ×1; neighbours 1 P at 1.55 Å, 3 Na at 2.26–2.29 Å
O ×1; neighbours 1 B at 1.37 Å, 1 Sb at 1.97 Å, 2 Na at 2.47–2.59 Å
O ×1; neighbours 1 B at 1.40 Å, 1 Sb at 1.97 Å, 2 Na at 2.47–2.49 Å
O ×1; neighbours 1 P at 1.54 Å, 4 Na at 2.32–2.71 Å
O ×1; neighbours 1 P at 1.55 Å, 4 Na at 2.41–2.55 Å
O ×1; neighbours 1 B at 1.40 Å, 1 Sb at 1.97 Å, 2 Na at 2.42–2.48 Å
O ×1; neighbours 1 B at 1.34 Å, 1 Sb at 2.20 Å, 1 Na at 2.41 Å
O ×1; neighbours 1 P at 1.54 Å, 4 Na at 2.27–2.64 Å
O ×1; neighbours 1 B at 1.39 Å, 1 Sb at 1.95 Å, 2 Na at 2.49–2.69 Å
O ×1; neighbours 1 B at 1.37 Å, 1 Sb at 1.97 Å, 1 Na at 2.39 Å
O ×1; neighbours 1 B at 1.35 Å, 1 Sb at 2.04 Å, 2 Na at 2.33–3.00 Å
O ×1; neighbours 1 B at 1.40 Å, 1 Sb at 1.96 Å, 2 Na at 2.42–2.54 Å
O ×1; neighbours 1 B at 1.37 Å, 1 Sb at 1.97 Å, 2 Na at 2.50–2.94 Å
O ×1; neighbours 1 B at 1.37 Å, 1 Sb at 1.97 Å, 1 Na at 2.37 Å
O ×1; neighbours 1 B at 1.33 Å, 1 Sb at 2.21 Å, 2 Na at 2.28–3.05 Å
O ×1; neighbours 1 B at 1.33 Å, 1 Sb at 2.25 Å, 3 Na at 2.31–3.02 Å
O ×1; neighbours 1 B at 1.37 Å, 1 Sb at 1.96 Å, 2 Na at 2.45–3.04 Å
O ×1; neighbours 1 B at 1.37 Å, 1 Sb at 1.96 Å, 1 Na at 2.50 Å
O ×1; neighbours 1 B at 1.40 Å, 1 Sb at 1.97 Å, 2 Na at 2.49–2.53 Å
O ×1; neighbours 1 B at 1.31 Å, 3 Na at 2.22–2.53 Å
O ×1; neighbours 1 B at 1.37 Å, 1 Sb at 1.98 Å, 2 Na at 2.48–2.75 Å
O ×1; neighbours 1 B at 1.40 Å, 1 Sb at 1.96 Å, 2 Na at 2.44 Å
O ×1; neighbours 1 P at 1.53 Å, 4 Na at 2.28–2.60 Å
O ×1; neighbours 1 B at 1.33 Å, 2 Na at 2.24–2.49 Å, 1 Sb at 2.25 Å
O ×1; neighbours 1 B at 1.40 Å, 1 Sb at 1.96 Å, 2 Na at 2.46–2.49 Å
O ×1; neighbours 1 P at 1.54 Å, 4 Na at 2.27–2.97 Å
O ×1; neighbours 1 P at 1.55 Å, 4 Na at 2.30–2.52 Å
O ×1; neighbours 1 B at 1.41 Å, 1 Sb at 1.94 Å, 2 Na at 2.33–2.54 Å
O ×1; neighbours 1 B at 1.42 Å, 1 Sb at 1.97 Å, 2 Na at 2.63–2.65 Å
O ×1; neighbours 1 P at 1.55 Å, 3 Na at 2.28–2.33 Å
O ×1; neighbours 1 B at 1.40 Å, 1 Sb at 1.95 Å, 2 Na at 2.36–2.56 Å
Volume 341.4 Å³ per formula unit, formation energy −1534 kcal/mol

### LiEr2Tc
Space group Fm-3m (No. 225), 16 atoms in the conventional cell
Cell: a = 6.880 Å
Li ×4; neighbours 8 Er at 2.98 Å
Er ×8; neighbours 4 Tc at 2.98 Å, 4 Li at 2.98 Å, 6 Er at 3.44 Å
Tc ×4; neighbours 8 Er at 2.98 Å
Volume 81.4 Å³ per formula unit, formation energy −1 kcal/mol

---

Relaxed crystal structure (±3 kJ/mol per atom)

TiNb3P6O24
Space group P1 (No. 1), 34 atoms in the conventional cell
Cell: a = 8.637 Å, b = 8.644 Å, c = 8.872 Å, α = 60.86 °, β = 61.06 °, γ = 60.03 °
Ti ×1 at 0.8571 0.8601 0.4242; neighbours 6 O at 1.97–2.03 Å
Nb ×1 at 0.1407 0.1418 0.5763; neighbours 6 O at 1.94–1.98 Å
Nb ×1 at 0.3585 0.3600 0.9230; neighbours 6 O at 1.93–1.96 Å
Nb ×1 at 0.6401 0.6389 0.0801; neighbours 6 O at 1.92–1.99 Å
P ×1 at 0.4727 0.0330 0.7453; neighbours 4 O at 1.48–1.55 Å
P ×1 at 0.7494 0.4713 0.7464; neighbours 4 O at 1.48–1.55 Å
P ×1 at 0.0315 0.7500 0.7461; neighbours 4 O at 1.49–1.55 Å
P ×1 at 0.9672 0.2488 0.2517; neighbours 4 O at 1.48–1.55 Å
P ×1 at 0.2494 0.5329 0.2511; neighbours 4 O at 1.48–1.55 Å
P ×1 at 0.5304 0.9658 0.2539; neighbours 4 O at 1.49–1.54 Å
O ×1 at 0.4910 0.1283 0.0827; neighbours 1 P at 1.53 Å, 1 Nb at 1.96 Å
O ×1 at 0.1271 0.3040 0.0818; neighbours 1 P at 1.53 Å, 1 Nb at 1.95 Å
O ×1 at 0.3012 0.0462 0.7194; neighbours 1 P at 1.55 Å, 1 Nb at 1.94 Å
O ×1 at 0.3019 0.4933 0.0785; neighbours 1 P at 1.53 Å, 1 Nb at 1.95 Å
O ×1 at 0.4122 0.2151 0.7825; neighbours 1 P at 1.54 Å, 1 Nb at 1.93 Å
O ×1 at 0.6430 0.0210 0.5822; neighbours 1 P at 1.48 Å, 1 Ti at 2.03 Å
O ×1 at 0.9335 0.2996 0.7208; neighbours 1 P at 1.55 Å, 1 Nb at 1.94 Å
O ×1 at 0.5909 0.4127 0.7794; neighbours 1 P at 1.54 Å, 1 Nb at 1.93 Å
O ×1 at 0.2162 0.5903 0.7763; neighbours 1 P at 1.54 Å, 1 Nb at 1.94 Å
O ×1 at 0.9927 0.2384 0.4168; neighbours 1 P at 1.54 Å, 1 Nb at 1.97 Å
O ×1 at 0.9630 0.0715 0.2688; neighbours 1 P at 1.48 Å, 1 Ti at 2.02 Å
O ×1 at 0.2401 0.3505 0.4138; neighbours 1 P at 1.54 Å, 1 Nb at 1.97 Å
O ×1 at 0.7565 0.6429 0.5848; neighbours 1 P at 1.48 Å, 1 Ti at 2.03 Å
O ×1 at 0.0462 0.9326 0.7210; neighbours 1 P at 1.55 Å, 1 Nb at 1.94 Å
O ×1 at 0.0108 0.7607 0.5836; neighbours 1 P at 1.49 Å, 1 Ti at 2.00 Å
O ×1 at 0.7840 0.4174 0.2284; neighbours 1 P at 1.55 Å, 1 Nb at 1.92 Å
O ×1 at 0.4192 0.5686 0.2289; neighbours 1 P at 1.55 Å, 1 Nb at 1.92 Å
O ×1 at 0.0739 0.6977 0.2715; neighbours 1 P at 1.48 Å, 1 Ti at 2.02 Å
O ×1 at 0.3502 0.9911 0.4169; neighbours 1 P at 1.53 Å, 1 Nb at 1.98 Å
O ×1 at 0.5710 0.7838 0.2273; neighbours 1 P at 1.54 Å, 1 Nb at 1.93 Å
O ×1 at 0.7146 0.4973 0.9208; neighbours 1 P at 1.54 Å, 1 Nb at 1.98 Å
O ×1 at 0.6946 0.9563 0.2780; neighbours 1 P at 1.49 Å, 1 Ti at 1.97 Å
O ×1 at 0.8676 0.7129 0.9199; neighbours 1 P at 1.53 Å, 1 Nb at 1.99 Å
O ×1 at 0.5015 0.8654 0.9180; neighbours 1 P at 1.53 Å, 1 Nb at 1.98 Å
Volume 475.2 Å³ per formula unit, formation energy −8827 kJ/mol